Polymorphs of ZnPrBi2O6 (computed, from a machine-learned potential, ±1.5 kcal/mol)

A) P1, 147.0 Å³ per formula unit, relative energy 5.2 kcal/mol
   Pr: 6 O at 2.06–2.38 Å
   Zn: 4 to 6 O at 2.00–2.31 Å
   Bi: 4 to 5 O at 2.09–2.91 Å
   O: 0 to 1 Zn at 2.00–2.31 Å, 1 to 2 Bi at 2.09–2.91 Å, 1 Pr at 2.06–2.38 Å

B) P1, 149.9 Å³ per formula unit, relative energy 0.0 kcal/mol
   Pr: 8 O at 2.32–3.34 Å
   Zn: 4 O at 1.95–2.14 Å
   Bi: 4 to 6 O at 2.04–2.77 Å
   O: 1 to 2 Bi at 2.04–2.77 Å, 1 to 2 Pr at 2.32–3.34 Å, 0 to 1 Zn at 1.95–2.14 Å

C) C2, 147.7 Å³ per formula unit, relative energy 1.9 kcal/mol
   Pr: 6 O at 2.18–2.31 Å
   Zn: 6 O at 2.04–2.25 Å
   Bi: 4 O at 2.12–2.87 Å
   O: 1 Zn at 2.04–2.25 Å, 1 to 2 Bi at 2.12–2.87 Å, 1 Pr at 2.18–2.31 Å


Polymorphs of BaSrPrBiO6

A) F-43m, 162.9 Å³ per formula unit, energy above the lowest 13.2 kcal/mol
   Ba: 12 O at 3.07 Å
   Sr: 12 O at 3.07 Å
   Pr: 6 O at 2.27 Å
   Bi: 6 O at 2.06 Å
   O: 1 Bi at 2.06 Å, 1 Pr at 2.27 Å, 2 Sr at 3.07 Å, 2 Ba at 3.07 Å
B) P222, 159.4 Å³ per formula unit, energy above the lowest 0.0 kcal/mol
   Ba: 12 O at 2.71–3.58 Å
   Sr: 8 to 12 O at 2.51–3.38 Å
   Pr: 6 O at 2.29–2.33 Å
   Bi: 6 O at 2.08–2.10 Å
   O: 1 Bi at 2.08–2.10 Å, 1 Pr at 2.29–2.33 Å, 1 to 3 Ba at 2.71–3.58 Å, 1 to 2 Sr at 2.51–3.38 Å


Polymorphs of NaBaPrBiO6 (±7 meV/atom)

1) Pnnn, 150.1 Å³ per formula unit, energy above the lowest 0 meV/atom; a = 8.409 Å, b = 8.447 Å, c = 8.450 Å
   Ba: 12 O at 2.70–3.38 Å
   Na: 4 O at 2.58–2.61 Å
   Pr: 6 O at 2.18–2.21 Å
   Bi: 6 O at 2.08 Å
   O: 1 Bi at 2.08 Å, 1 Pr at 2.18–2.21 Å, 2 Ba at 2.70–3.38 Å, 0 to 1 Na at 2.58–2.61 Å

2) F-43m, 153.5 Å³ per formula unit, energy above the lowest 18 meV/atom; a = 8.500 Å
   Ba: 12 O at 3.01 Å
   Na: 12 O at 3.01 Å
   Pr: 6 O at 2.18 Å
   Bi: 6 O at 2.07 Å
   O: 1 Bi at 2.07 Å, 1 Pr at 2.18 Å, 2 Ba at 3.01 Å, 2 Na at 3.01 Å


Crystal structures (±3 kJ/mol per atom)

Ba2PrBiO6
Space group C2/m (No. 12), 20 atoms in the conventional cell
Cell: a = 10.589 Å, b = 6.119 Å, c = 6.188 Å, β = 125.28 °
Ba ×4 at 0.2482 0.0000 0.7423
Pr ×2 at 0.0000 0.0000 0.0000
Bi ×2 at 0.5000 0.0000 0.5000
O ×4 at 0.7637 0.5000 0.1940
O ×8 at 0.5381 0.2397 0.3029
Volume 163.6 Å³ per formula unit, formation energy -2564 kJ/mol

---

BaSrPrBiO6
Space group P222 (No. 16), 40 atoms in the conventional cell
Cell: a = 8.568 Å, b = 8.624 Å, c = 8.631 Å
Ba ×1 at 0.5000 0.5000 0.5000
Ba ×1 at 0.0000 0.0000 0.0000
Ba ×1 at 0.0000 0.5000 0.5000
Ba ×1 at 0.5000 0.5000 0.0000
Sr ×1 at 0.0000 0.5000 0.0000
Sr ×1 at 0.5000 0.0000 0.0000
Sr ×1 at 0.0000 0.0000 0.5000
Sr ×1 at 0.5000 0.0000 0.5000
Pr ×4 at 0.2493 0.2480 0.2496
Bi ×4 at 0.7512 0.7537 0.7499
O ×4 at 0.2892 0.5144 0.2375
O ×4 at 0.5140 0.2070 0.2927
O ×4 at 0.2091 0.2647 0.5123
O ×4 at 0.1988 0.9884 0.2711
O ×4 at 0.9861 0.2903 0.2016
O ×4 at 0.2945 0.2186 0.9863
Volume 159.4 Å³ per formula unit, formation energy -2538 kJ/mol

---

BaSrPrBiO6
Space group F-43m (No. 216), 40 atoms in the conventional cell
Cell: a = 8.669 Å
Ba ×4 at 0.2500 0.7500 0.7500
Sr ×4 at 0.7500 0.2500 0.2500
Pr ×4 at 0.5000 0.5000 0.5000
Bi ×4 at 0.0000 0.5000 0.5000
O ×24 at 0.5000 0.7619 0.5000
Volume 162.9 Å³ per formula unit, formation energy -2483 kJ/mol
Same arrangement of atoms: KLaFeWO6, NaSrCeBiO6, SrCaTiNbO6, SrCrSnSbO6


Crystal structures (±5 kJ/mol per atom)

Pr3CBr3
Space group I4_132 (No. 214), 56 atoms in the conventional cell
Cell: a = 11.285 Å
Pr ×24; neighbours 2 C at 2.61 Å, 4 Br at 2.99–3.06 Å
C ×8; neighbours 6 Pr at 2.61 Å
Br ×24; neighbours 4 Pr at 2.99–3.06 Å
Volume 179.7 Å³ per formula unit, formation energy −1020 kJ/mol

---

Li9Mn7O16
Space group P-1 (No. 2), 32 atoms in the conventional cell
Cell: a = 4.970 Å, b = 4.995 Å, c = 11.804 Å, α = 92.14 °, β = 93.39 °, γ = 106.96 °
Li ×1; neighbours 6 O at 2.00–2.16 Å
Li ×2; neighbours 6 O at 2.10–2.20 Å
Li ×2; neighbours 6 O at 1.98–2.33 Å
Li ×2; neighbours 5 O at 2.05–2.12 Å
Li ×1; neighbours 6 O at 2.06–2.21 Å
Li ×1; neighbours 6 O at 2.02–2.10 Å
Mn ×2; neighbours 6 O at 1.85–2.00 Å, 1 Mn at 2.78 Å
Mn ×2; neighbours 6 O at 1.87–2.33 Å
Mn ×2; neighbours 6 O at 1.91–2.28 Å, 1 Mn at 2.80 Å
Mn ×1; neighbours 6 O at 1.91–2.24 Å, 2 Mn at 2.80 Å
O ×2; neighbours 2 Mn at 1.85–2.11 Å, 4 Li at 1.98–2.10 Å
O ×2; neighbours 2 Mn at 1.89 Å, 4 Li at 2.00–2.20 Å
O ×2; neighbours 2 Mn at 1.87–1.94 Å, 4 Li at 2.05–2.16 Å
O ×2; neighbours 3 Mn at 1.94–2.00 Å, 2 Li at 2.09–2.11 Å
O ×2; neighbours 3 Mn at 1.91–2.33 Å, 3 Li at 2.08–2.21 Å
O ×2; neighbours 3 Mn at 1.93–2.28 Å, 3 Li at 2.05–2.12 Å
O ×2; neighbours 3 Mn at 1.91–2.24 Å, 3 Li at 2.06–2.33 Å
O ×2; neighbours 3 Mn at 1.92–2.25 Å, 3 Li at 2.06–2.15 Å
Volume 279.3 Å³ per formula unit, formation energy −6737 kJ/mol

---

Ba2CdB2O6
Space group C2/m (No. 12), 22 atoms in the conventional cell
Cell: a = 9.631 Å, b = 5.348 Å, c = 6.509 Å, β = 118.68 °
Ba ×4; neighbours 9 O at 2.74–2.90 Å
Cd ×2; neighbours 6 O at 2.25–2.38 Å
B ×4; neighbours 3 O at 1.37–1.39 Å
O ×8; neighbours 1 B at 1.39 Å, 1 Cd at 2.25 Å, 3 Ba at 2.74–2.83 Å
O ×4; neighbours 1 B at 1.37 Å, 1 Cd at 2.38 Å, 3 Ba at 2.82–2.90 Å
Volume 147.1 Å³ per formula unit, formation energy −2977 kJ/mol

---

K3SnSb3
Space group P-1 (No. 2), 14 atoms in the conventional cell
Cell: a = 5.092 Å, b = 7.035 Å, c = 15.488 Å, α = 101.65 °, β = 92.16 °, γ = 106.86 °
K ×1; neighbours 6 Sb at 3.44–3.64 Å, 6 K at 3.70–4.76 Å
K ×1; neighbours 2 Sn at 3.43 Å, 4 Sb at 3.45–3.62 Å, 6 K at 3.80–4.67 Å
K ×2; neighbours 2 Sn at 3.50–3.97 Å, 5 Sb at 3.55–4.15 Å, 7 K at 3.80–5.05 Å
K ×2; neighbours 6 Sb at 3.47–4.17 Å, 1 Sn at 3.50 Å, 6 K at 3.70–4.89 Å
Sn ×2; neighbours 3 Sb at 2.81–2.93 Å, 4 K at 3.43–3.97 Å
Sb ×2; neighbours 1 Sn at 2.81 Å, 2 Sb at 2.85–2.87 Å, 4 K at 3.44–4.04 Å
Sb ×2; neighbours 1 Sb at 2.87 Å, 1 Sn at 2.91 Å, 6 K at 3.51–4.17 Å
Sb ×2; neighbours 1 Sb at 2.85 Å, 1 Sn at 2.93 Å, 6 K at 3.45–4.15 Å
Volume 258.7 Å³ per formula unit, formation energy −239 kJ/mol

---

LiTi2P3O11
Space group P1 (No. 1), 34 atoms in the conventional cell
Cell: a = 7.260 Å, b = 7.264 Å, c = 8.772 Å, α = 70.61 °, β = 70.58 °, γ = 73.73 °
Li ×1; neighbours 3 O at 1.95–2.39 Å
Li ×1; neighbours 3 O at 1.95–2.37 Å
Ti ×1; neighbours 6 O at 1.86–2.14 Å
Ti ×1; neighbours 6 O at 1.91–2.17 Å
Ti ×1; neighbours 6 O at 1.86–2.14 Å
Ti ×1; neighbours 6 O at 1.92–2.17 Å
P ×1; neighbours 4 O at 1.49–1.61 Å
P ×1; neighbours 4 O at 1.52–1.54 Å
P ×1; neighbours 4 O at 1.50–1.59 Å
P ×1; neighbours 4 O at 1.49–1.61 Å
P ×1; neighbours 4 O at 1.52–1.54 Å
P ×1; neighbours 4 O at 1.50–1.59 Å
O ×1; neighbours 1 P at 1.52 Å, 1 Ti at 1.92 Å
O ×1; neighbours 1 P at 1.54 Å, 1 Ti at 1.86 Å
O ×1; neighbours 1 P at 1.51 Å, 1 Ti at 2.07 Å, 1 Li at 2.37 Å
O ×1; neighbours 1 P at 1.54 Å, 2 Ti at 2.09–2.17 Å
O ×1; neighbours 1 P at 1.49 Å, 1 Ti at 2.08 Å
O ×1; neighbours 1 P at 1.54 Å, 1 Li at 1.95 Å, 1 Ti at 2.05 Å
O ×1; neighbours 1 P at 1.50 Å, 1 Ti at 2.02 Å
O ×1; neighbours 2 P at 1.61 Å
O ×1; neighbours 1 P at 1.54 Å, 2 Ti at 2.10–2.14 Å
O ×1; neighbours 1 P at 1.52 Å, 1 Li at 2.05 Å, 1 Ti at 2.12 Å
O ×1; neighbours 1 P at 1.52 Å, 1 Ti at 1.98 Å
O ×1; neighbours 1 P at 1.54 Å, 1 Li at 1.95 Å, 1 Ti at 2.05 Å
O ×1; neighbours 1 P at 1.49 Å, 1 Ti at 2.08 Å
O ×1; neighbours 1 P at 1.54 Å, 2 Ti at 2.09–2.17 Å
O ×1; neighbours 2 P at 1.59 Å
O ×1; neighbours 1 P at 1.51 Å, 1 Ti at 2.07 Å, 1 Li at 2.39 Å
O ×1; neighbours 1 P at 1.52 Å, 1 Ti at 1.98 Å
O ×1; neighbours 1 P at 1.52 Å, 1 Li at 2.06 Å, 1 Ti at 2.12 Å
O ×1; neighbours 1 P at 1.54 Å, 2 Ti at 2.10–2.14 Å
O ×1; neighbours 1 P at 1.50 Å, 1 Ti at 2.02 Å
O ×1; neighbours 1 P at 1.52 Å, 1 Ti at 1.91 Å
O ×1; neighbours 1 P at 1.54 Å, 1 Ti at 1.86 Å
Volume 202.0 Å³ per formula unit, formation energy −4528 kJ/mol

---

Tb3Y
Space group Pm-3m (No. 221), 4 atoms in the conventional cell
Cell: a = 5.006 Å
Tb ×3; neighbours 8 Tb at 3.54 Å, 4 Y at 3.54 Å
Y ×1; neighbours 12 Tb at 3.54 Å
Volume 125.5 Å³ per formula unit, formation energy 17 kJ/mol


Lowest-energy products of mixtures of solids, 0 K

PrBr3 + W: no products of lower energy found
HgCl2 + SrCl2: no products of lower energy found
CaI2 + Nb: no products of lower energy found
GaBr3 + TlBr3 = Br2 + TlGaBr4   -0.08 ± 0.16 eV
ThI4 + BeI2: no products of lower energy found
K2Se + Er = 2 K + ErSe   -0.16 ± 0.15 eV


PrBr3 + Ir: no products of lower energy found
Ga2O3 + 2 Pm ⟶ 2 Ga + Pm2O3   -176 ± 3 kcal/mol
K2O + 2 Ta2O5 ⟶ K2Ta4O11   -109 ± 7 kcal/mol
Ag2Se + EuSe: no products of lower energy found
Zr3N4 + PrN: no products of lower energy found
3 GeSe + 3 Cs2Se ⟶ Ge + 2 Cs3GeSe3   -88 ± 13 kcal/mol


PrBr3 + RuBr3: no products of lower energy found
Gd2S3 + K2S → 2 KGdS2   -138 ± 18 kJ/mol
PbSe + CeSe2: no products of lower energy found
YI3 + NbI5: no products of lower energy found
CaF2 + XeF6: no products of lower energy found
2 DyI3 + 3 Sm → 2 Dy + 3 SmI2   -434 ± 20 kJ/mol
MnBr2 + 2 K → Mn + 2 KBr   -391 ± 10 kJ/mol
In2S3 + 6 K → 2 In + 3 K2S   -731 ± 40 kJ/mol


Polymorphs of PrSBr (±0.5 kcal/mol)

A) Pbca, 82.4 Å³ per formula unit, relative energy 0.0 kcal/mol; a = 6.857 Å, b = 13.648 Å, c = 7.045 Å
   Pr (0.759, 0.593, 0.965): 4 S at 2.79 Å, 3 Br at 3.01–3.17 Å
   S (0.499, 0.974, 0.741): 4 Pr at 2.79 Å
   Br (0.655, 0.706, 0.608): 3 Pr at 3.01–3.17 Å
B) P2_1/c, 83.0 Å³ per formula unit, relative energy 0.0 kcal/mol; a = 6.941 Å, b = 7.055 Å, c = 6.875 Å, β = 99.4 °
   Pr (0.683, 0.036, 0.790): 4 S at 2.79–2.81 Å, 3 Br at 3.00–3.15 Å
   S (0.445, 0.260, 0.992): 4 Pr at 2.79–2.81 Å
   Br (0.912, 0.389, 0.717): 3 Pr at 3.00–3.15 Å


Lowest-energy products of mixtures of solids, 0 K

2 PrBr3 + 3 Ca = 2 Pr + 3 CaBr2
Formation energies (kJ/mol): PrBr3 -848; Ca 0; Pr 0; CaBr2 -672.
ΔE = 2×(0) + 3×(-672) − 2×(-848) − 3×(0) = -320 ± 20 kJ/mol

PtI4 + EuI2: no products of lower energy found

2 CuS + Al2S3 = S + 2 CuAlS2
Formation energies (kJ/mol): CuS -54.3; Al2S3 -638.2; S 0.0; CuAlS2 -406.6.
ΔE = 1×(0.0) + 2×(-406.6) − 2×(-54.3) − 1×(-638.2) ≈ -66 ± 30 kJ/mol

SnTe + CrTe3: no products of lower energy found

2 TiF4 + Zn = 2 TiF3 + ZnF2
Formation energies (kJ/mol): TiF4 -1672.3; Zn 0.0; TiF3 -1386.1; ZnF2 -772.5.
ΔE = 2×(-1386.1) + 1×(-772.5) − 2×(-1672.3) − 1×(0.0) ≈ -200 ± 20 kJ/mol

YI3 + 3 K = Y + 3 KI
Formation energies (kJ/mol): YI3 -631.4; K 0.0; Y 0.0; KI -328.7.
ΔE = 1×(0.0) + 3×(-328.7) − 1×(-631.4) − 3×(0.0) ≈ -355 ± 13 kJ/mol